Relaxed crystal structures (calculated, machine-learned potential, ±0.05 eV per atom)

### HoBi3
Space group P6_3/mmc (No. 194), 8 atoms in the conventional cell
Cell: a = 6.727 Å, c = 5.908 Å
Ho ×2 at 0.6667 0.3333 0.2500; neighbours 12 Bi at 3.36–3.49 Å
Bi ×6 at 0.3472 0.1736 0.7500; neighbours 8 Bi at 3.22–3.58 Å, 4 Ho at 3.36–3.49 Å
Volume 115.8 Å³ per formula unit, formation energy −1.67 eV per formula unit

---

### HoBi
Space group Fm-3m (No. 225), 8 atoms in the conventional cell
Cell: a = 6.216 Å
Ho ×4 at 0.5000 0.5000 0.0000; neighbours 6 Bi at 3.11 Å, 12 Ho at 4.40 Å
Bi ×4 at 0.0000 0.5000 0.0000; neighbours 6 Ho at 3.11 Å
Volume 60.0 Å³ per formula unit, formation energy −2.21 eV per formula unit

---

### Ho5Bi3
Space group Pnma (No. 62), 32 atoms in the conventional cell
Cell: a = 8.081 Å, b = 9.378 Å, c = 11.809 Å
Ho ×4 at 0.8514 0.7500 0.2145; neighbours 5 Bi at 3.08–3.31 Å, 12 Ho at 3.43–4.70 Å
Ho ×8 at 0.1932 0.5634 0.0601; neighbours 5 Bi at 3.05–3.45 Å, 10 Ho at 3.29–4.64 Å
Ho ×4 at 0.9763 0.2500 0.4917; neighbours 5 Bi at 3.12–3.18 Å, 10 Ho at 3.29–4.71 Å
Ho ×4 at 0.8145 0.2500 0.2194; neighbours 6 Bi at 3.06–3.36 Å, 12 Ho at 3.47–4.70 Å
Bi ×4 at 0.9062 0.7500 0.9561; neighbours 8 Ho at 3.05–3.32 Å
Bi ×8 at 0.0651 0.9969 0.3252; neighbours 9 Ho at 3.16–3.45 Å
Volume 223.7 Å³ per formula unit, formation energy −6.81 eV per formula unit

---

### MgHoBi2O6
Space group P1 (No. 1), 20 atoms in the conventional cell
Cell: a = 5.736 Å, b = 6.863 Å, c = 7.321 Å, α = 101.68 °, β = 91.27 °, γ = 96.81 °
Ho ×1 at 0.9531 0.3850 0.9691; neighbours 8 O at 2.21–2.81 Å
Ho ×1 at 0.4774 0.6406 0.5409; neighbours 8 O at 2.20–2.98 Å
Mg ×1 at 0.4542 0.5853 0.0935; neighbours 6 O at 2.03–2.21 Å
Mg ×1 at 0.9520 0.3868 0.4168; neighbours 6 O at 2.02–2.30 Å
Bi ×1 at 0.9982 0.8670 0.8278; neighbours 5 O at 2.13–2.92 Å
Bi ×1 at 0.9861 0.7945 0.3151; neighbours 5 O at 2.13–2.60 Å
Bi ×1 at 0.5304 0.0980 0.2064; neighbours 4 O at 2.07–2.70 Å
Bi ×1 at 0.4458 0.2406 0.7173; neighbours 6 O at 2.02–2.19 Å
O ×1 at 0.8773 0.6813 0.5631; neighbours 2 Bi at 2.14–2.19 Å, 1 Mg at 2.18 Å, 1 Ho at 2.28 Å
O ×1 at 0.7366 0.1258 0.7857; neighbours 2 Bi at 2.02–2.52 Å, 1 Ho at 2.22 Å
O ×1 at 0.8887 0.1575 0.1809; neighbours 1 Bi at 2.07 Å, 1 Mg at 2.08 Å, 1 Ho at 2.42 Å
O ×1 at 0.6245 0.5407 0.8335; neighbours 1 Mg at 2.14 Å, 2 Bi at 2.18–2.92 Å, 2 Ho at 2.53–2.55 Å
O ×1 at 0.7580 0.5261 0.2069; neighbours 2 Mg at 2.03–2.30 Å, 1 Bi at 2.13 Å, 2 Ho at 2.21–2.98 Å
O ×1 at 0.5966 0.3036 0.4682; neighbours 1 Mg at 2.11 Å, 2 Bi at 2.13 Å, 1 Ho at 2.45 Å
O ×1 at 0.3025 0.2782 0.9736; neighbours 2 Bi at 2.05–2.70 Å, 1 Mg at 2.18 Å, 1 Ho at 2.22 Å
O ×1 at 0.5807 0.8464 0.3177; neighbours 2 Bi at 2.10–2.39 Å, 1 Mg at 2.21 Å, 1 Ho at 2.41 Å
O ×1 at 0.2915 0.9263 0.6548; neighbours 2 Bi at 2.18 Å, 1 Ho at 2.36 Å
O ×1 at 0.1747 0.3775 0.6317; neighbours 1 Mg at 2.02 Å, 1 Bi at 2.06 Å, 2 Ho at 2.55–2.80 Å
O ×1 at 0.2161 0.5461 0.3058; neighbours 2 Mg at 2.04–2.13 Å, 2 Ho at 2.20–2.81 Å, 1 Bi at 2.27 Å
O ×1 at 0.1631 0.6927 0.9910; neighbours 1 Mg at 2.09 Å, 2 Bi at 2.13–2.60 Å, 1 Ho at 2.28 Å
Volume 140.0 Å³ per formula unit, formation energy −21.13 eV per formula unit

---

### Ho6MnBi2
Space group P-62m (No. 189), 9 atoms in the conventional cell
Cell: a = 8.173 Å, c = 4.198 Å
Ho ×3 at 0.2370 0.0000 0.0000; neighbours 2 Mn at 2.86 Å, 2 Bi at 3.19 Å, 10 Ho at 3.36–4.20 Å
Ho ×3 at 0.0000 0.6044 0.5000; neighbours 1 Mn at 3.23 Å, 4 Bi at 3.27 Å, 12 Ho at 3.51–4.35 Å
Mn ×1 at 0.0000 0.0000 0.5000; neighbours 9 Ho at 2.86–3.23 Å
Bi ×2 at 0.3333 0.6667 0.0000; neighbours 9 Ho at 3.19–3.27 Å
Volume 242.9 Å³ per formula unit, formation energy −4.69 eV per formula unit

---

### HoNiBi
Space group F-43m (No. 216), 12 atoms in the conventional cell
Cell: a = 6.376 Å
Ho ×4 at 0.7500 0.2500 0.2500; neighbours 4 Ni at 2.76 Å, 6 Bi at 3.19 Å, 12 Ho at 4.51 Å
Ni ×4 at 0.0000 0.0000 0.0000; neighbours 4 Bi at 2.76 Å, 4 Ho at 2.76 Å
Bi ×4 at 0.2500 0.2500 0.2500; neighbours 4 Ni at 2.76 Å, 6 Ho at 3.19 Å
Volume 64.8 Å³ per formula unit, formation energy −2.40 eV per formula unit

---

### Ho2BiO2
Space group I4/mmm (No. 139), 10 atoms in the conventional cell
Cell: a = 3.842 Å, c = 13.057 Å
Ho ×4 at 0.0000 0.0000 0.6655; neighbours 4 O at 2.22 Å
Bi ×2 at 0.5000 0.5000 0.5000
O ×4 at 0.5000 0.0000 0.7500; neighbours 4 Ho at 2.22 Å
Volume 96.4 Å³ per formula unit, formation energy −14.82 eV per formula unit

---

### HoBi2O6
Space group P1 (No. 1), 18 atoms in the conventional cell
Cell: a = 5.512 Å, b = 5.964 Å, c = 8.060 Å, α = 91.61 °, β = 91.01 °, γ = 90.73 °
Ho ×1 at 0.9607 0.6601 0.9906; neighbours 8 O at 2.20–3.19 Å
Ho ×1 at 0.4790 0.3442 0.5131; neighbours 8 O at 2.22–3.12 Å
Bi ×1 at 0.9973 0.2354 0.2457; neighbours 6 O at 2.08–2.17 Å
Bi ×1 at 0.9968 0.2286 0.7459; neighbours 6 O at 2.03–2.23 Å
Bi ×1 at 0.4801 0.7888 0.7541; neighbours 6 O at 2.13–2.47 Å
Bi ×1 at 0.4915 0.7682 0.2599; neighbours 6 O at 2.02–2.22 Å
O ×1 at 0.8556 0.2128 0.4850; neighbours 2 Bi at 2.10–2.23 Å, 1 Ho at 2.24 Å
O ×1 at 0.8170 0.9322 0.1764; neighbours 2 Bi at 2.11–2.16 Å, 1 Ho at 2.33 Å
O ×1 at 0.8653 0.9237 0.8084; neighbours 2 Bi at 2.03–2.29 Å, 1 Ho at 2.24 Å
O ×1 at 0.7287 0.4862 0.1870; neighbours 2 Bi at 2.17–2.22 Å, 2 Ho at 2.31–3.12 Å
O ×1 at 0.7108 0.4381 0.7803; neighbours 2 Bi at 2.04–2.47 Å, 2 Ho at 2.50–2.53 Å
O ×1 at 0.5939 0.7129 0.4975; neighbours 2 Bi at 2.02–2.21 Å, 1 Ho at 2.29 Å
O ×1 at 0.3371 0.7793 0.0312; neighbours 2 Bi at 2.02–2.38 Å, 1 Ho at 2.20 Å
O ×1 at 0.3136 0.0852 0.6696; neighbours 2 Bi at 2.05–2.13 Å, 1 Ho at 2.22 Å
O ×1 at 0.3251 0.0757 0.3209; neighbours 2 Bi at 2.11–2.14 Å, 1 Ho at 2.34 Å
O ×1 at 0.2263 0.5112 0.3232; neighbours 2 Bi at 2.13–2.18 Å, 2 Ho at 2.31–3.19 Å
O ×1 at 0.2015 0.5164 0.7073; neighbours 2 Bi at 2.08–2.24 Å, 2 Ho at 2.42–2.78 Å
O ×1 at 0.0953 0.3009 0.0038; neighbours 2 Bi at 2.08–2.17 Å, 1 Ho at 2.28 Å
Volume 132.4 Å³ per formula unit, formation energy −14.69 eV per formula unit

---

Relaxed crystal structure (±0.03 eV per atom)

### BiI
Space group C2/m (No. 12), 16 atoms in the conventional cell
Cell: a = 14.440 Å, b = 4.381 Å, c = 10.455 Å, β = 108.48 °
Bi ×4 at 0.6747 0.5000 0.9853; neighbours 1 I at 3.72 Å
Bi ×4 at 0.7986 0.0000 0.7125; neighbours 5 I at 3.11–3.84 Å
I ×4 at 0.9601 0.5000 0.7797; neighbours 2 Bi at 3.11 Å
I ×4 at 0.8628 0.0000 0.3834; neighbours 4 Bi at 3.12–3.84 Å
Volume 78.4 Å³ per formula unit, formation energy -0.55 eV per formula unit